Crystal structures (calculated, from a machine-learned potential, ±5 kJ/mol per atom)

### Ta5Ga3
Space group I4/mcm (No. 140), 32 atoms in the conventional cell
Cell: a = 6.702 Å, c = 11.830 Å
Ta ×4 at 0.0000 0.0000 0.0000; neighbours 6 Ga at 2.61–2.96 Å, 8 Ta at 3.11 Å
Ta ×16 at 0.1622 0.6622 0.3450; neighbours 5 Ga at 2.66–2.75 Å, 11 Ta at 2.80–3.67 Å
Ga ×4 at 0.5000 0.5000 0.2500; neighbours 10 Ta at 2.75–2.96 Å
Ga ×8 at 0.3662 0.8662 0.5000; neighbours 1 Ga at 2.54 Å, 8 Ta at 2.61–2.71 Å
Volume 132.8 Å³ per formula unit, formation energy -261 kJ/mol

---

### SrPd2Bi2
Space group P2_1/m (No. 11), 10 atoms in the conventional cell
Cell: a = 4.878 Å, b = 4.756 Å, c = 10.573 Å, β = 91.86 °
Sr ×2 at 0.2593 0.7500 0.2605; neighbours 9 Pd at 3.23–4.11 Å, 9 Bi at 3.55–3.80 Å, 2 Sr at 4.76 Å
Bi ×2 at 0.2061 0.7500 0.6186; neighbours 5 Pd at 2.67–2.78 Å, 5 Sr at 3.55–3.80 Å
Bi ×2 at 0.2505 0.2500 0.0029; neighbours 4 Pd at 2.76–2.79 Å, 4 Bi at 3.40 Å, 4 Sr at 3.61–3.73 Å
Pd ×2 at 0.2424 0.7500 0.8712; neighbours 5 Bi at 2.67–2.79 Å, 5 Sr at 3.66–4.11 Å
Pd ×2 at 0.6895 0.7500 0.4998; neighbours 4 Bi at 2.71–2.78 Å, 2 Pd at 3.01 Å, 4 Sr at 3.23–3.82 Å
Volume 122.6 Å³ per formula unit, formation energy -316 kJ/mol

---

### Hg
Space group R-3m (No. 166), 3 atoms in the conventional cell
Cell: a = 3.187 Å, c = 7.747 Å
Hg ×3 at 0.0000 0.0000 0.0000; neighbours 12 Hg at 3.17–3.19 Å
Volume 22.7 Å³ per formula unit, formation energy 2 kJ/mol